Relaxed crystal structures (calculated, from a machine-learned potential, ±1.2 kcal/mol per atom)

NiCdP
Space group F-43m (No. 216), 12 atoms in the conventional cell
Cell: a = 5.967 Å
Cd ×4 at 0.7500 0.2500 0.2500
Ni ×4 at 0.0000 0.0000 0.0000
P ×4 at 0.5000 0.5000 0.5000
Volume 53.1 Å³ per formula unit, formation energy 36 kcal/mol
Same arrangement of atoms: NaLiTe, CuSiBr

ZnSiO3
Space group Pbca (No. 61), 80 atoms in the conventional cell
Cell: a = 5.275 Å, b = 18.118 Å, c = 9.118 Å
Zn ×8 at 0.5938 0.1255 0.1443
Zn ×8 at 0.5974 0.1242 0.4878
Si ×8 at 0.2820 0.9726 0.1661
Si ×8 at 0.9126 0.2253 0.6638
O ×8 at 0.5861 0.8149 0.6668
O ×8 at 0.7199 0.9377 0.8381
O ×8 at 0.6613 0.1958 0.7500
O ×8 at 0.2068 0.9324 0.0153
O ×8 at 0.4303 0.4477 0.2881
O ×8 at 0.8905 0.3112 0.0036
Volume 54.5 Å³ per formula unit, formation energy -305 kcal/mol

Sr2MgNiRuO6
Space group P1 (No. 1), 11 atoms in the conventional cell
Cell: a = 5.505 Å, b = 5.566 Å, c = 5.714 Å, α = 111.72 °, β = 91.43 °, γ = 118.90 °
Sr ×1 at 0.3446 0.2779 0.6455
Sr ×1 at 0.6067 0.7844 0.3628
Mg ×1 at 0.7716 0.1422 0.9685
Ni ×1 at 0.1822 0.9367 0.0528
Ru ×1 at 0.9783 0.5340 0.5114
O ×1 at 0.9504 0.8938 0.7484
O ×1 at 0.1475 0.7412 0.2965
O ×1 at 0.3661 0.7665 0.7755
O ×1 at 0.0001 0.1695 0.2684
O ×1 at 0.8051 0.3182 0.7171
O ×1 at 0.5855 0.3047 0.2483
Volume 137.9 Å³ per formula unit, formation energy -542 kcal/mol

Pr2Cu2Cd
Space group C2/m (No. 12), 20 atoms in the conventional cell
Cell: a = 8.523 Å, b = 7.386 Å, c = 7.496 Å, β = 106.55 °
Pr ×4 at 0.8231 0.5000 0.2628
Pr ×4 at 0.3063 0.5000 0.2567
Cd ×4 at 0.0000 0.7635 0.0000
Cu ×8 at 0.8993 0.7614 0.5971
Volume 113.1 Å³ per formula unit, formation energy -32 kcal/mol

TlCdF3
Space group Pbam (No. 55), 40 atoms in the conventional cell
Cell: a = 6.156 Å, b = 12.455 Å, c = 8.684 Å
Tl ×4 at 0.7501 0.3783 0.0000
Tl ×4 at 0.7538 0.3717 0.5000
Cd ×8 at 0.2492 0.3751 0.7499
F ×4 at 0.2522 0.3448 0.0000
F ×4 at 0.2340 0.4054 0.5000
F ×8 at 0.4948 0.2484 0.7145
F ×4 at 0.5000 0.0000 0.7895
F ×4 at 0.5000 0.5000 0.7812
Volume 83.2 Å³ per formula unit, formation energy -249 kcal/mol

Na3CoO3
Space group Pnnm (No. 58), 28 atoms in the conventional cell
Cell: a = 8.781 Å, b = 9.598 Å, c = 4.394 Å
Na ×4 at 0.6356 0.1491 0.0000
Na ×4 at 0.6132 0.8794 0.5000
Na ×4 at 0.6462 0.3466 0.5000
Co ×4 at 0.6146 0.6054 0.0000
O ×4 at 0.5997 0.4098 0.0000
O ×4 at 0.6071 0.7920 0.0000
O ×4 at 0.6791 0.1045 0.5000
Volume 92.6 Å³ per formula unit, formation energy -238 kcal/mol

Ba3Sr5Ti8O20
Space group P1 (No. 1), 144 atoms in the conventional cell
Cell: a = 11.194 Å, b = 11.242 Å, c = 17.575 Å, α = 108.65 °, β = 108.54 °, γ = 90.00 °
Ba: neighbours 10 O at 2.66–3.03 Å
Sr: neighbours 10 O at 2.57–3.04 Å
Ti: neighbours 4 to 6 O at 1.84–2.09 Å
O: neighbours 2 Ti at 1.84–2.09 Å, 0 to 4 Sr at 2.57–3.04 Å, 0 to 4 Ba at 2.66–3.03 Å
Volume 493.5 Å³ per formula unit, formation energy -2618 kcal/mol

MoW2S6
Space group P-6m2 (No. 187), 9 atoms in the conventional cell
Cell: a = 3.149 Å, c = 27.007 Å
Mo ×1 at 0.3333 0.6667 0.0000
W ×2 at 0.0000 0.0000 0.7722
S ×2 at 0.0000 0.0000 0.0579
S ×2 at 0.3333 0.6667 0.7142
S ×2 at 0.3333 0.6667 0.1696
Volume 231.9 Å³ per formula unit, formation energy -185 kcal/mol